## Relaxed crystal structures (computed, ±0.05 eV/atom)

### Sm2Co3Al9
Space group Cmcm (No. 63), 56 atoms in the conventional cell
Cell: a = 12.752 Å, b = 7.478 Å, c = 9.366 Å
Sm ×8; neighbours 11 Al at 2.98–3.09 Å, 6 Co at 3.36–3.42 Å, 3 Sm at 4.11–4.37 Å
Al ×4; neighbours 2 Co at 2.53 Å, 6 Al at 2.74 Å, 2 Sm at 3.01 Å
Al ×16; neighbours 3 Co at 2.50–2.57 Å, 5 Al at 2.69–2.83 Å, 3 Sm at 3.00 Å
Al ×8; neighbours 3 Co at 2.52 Å, 5 Al at 2.61–2.90 Å, 2 Sm at 3.09 Å
Al ×8; neighbours 2 Co at 2.51 Å, 6 Al at 2.72–2.90 Å, 2 Sm at 2.98–3.08 Å
Co ×8; neighbours 8 Al at 2.50–2.57 Å, 4 Sm at 3.41 Å
Co ×4; neighbours 8 Al at 2.52–2.57 Å, 4 Sm at 3.36 Å
Volume 223.3 Å³ per formula unit, formation energy -0.559 eV/atom

### SrCo2Al9
Space group P6/mmm (No. 191), 12 atoms in the conventional cell
Cell: a = 7.868 Å, c = 3.890 Å
Sr ×1; neighbours 18 Al at 3.50–3.93 Å, 2 Sr at 3.89 Å
Al ×3; neighbours 2 Co at 2.27 Å, 8 Al at 2.81 Å, 2 Sr at 3.93 Å
Al ×6; neighbours 2 Co at 2.54 Å, 8 Al at 2.81–2.91 Å, 2 Sr at 3.50 Å
Co ×2; neighbours 9 Al at 2.27–2.54 Å
Volume 208.6 Å³ per formula unit, formation energy -0.406 eV/atom
Same arrangement of atoms: BaFe2Al9, BaNi2Al9, SrNi2Al9, EuCo2Al9

### Ta3Co8Al
Space group R3m (No. 160), 36 atoms in the conventional cell
Cell: a = 4.720 Å, c = 23.166 Å
Ta ×3; neighbours 12 Co at 2.74–2.81 Å, 4 Ta at 2.90–2.93 Å
Ta ×3; neighbours 12 Co at 2.73–2.83 Å, 1 Al at 2.87 Å, 3 Ta at 2.93 Å
Ta ×3; neighbours 12 Co at 2.73–2.80 Å, 3 Al at 2.86 Å, 1 Ta at 2.90 Å
Al ×3; neighbours 12 Co at 2.74–2.79 Å, 4 Ta at 2.86 Å
Co ×9; neighbours 6 Co at 2.34–2.38 Å, 4 Ta at 2.73–2.81 Å, 2 Al at 2.79 Å
Co ×9; neighbours 6 Co at 2.36–2.38 Å, 1 Al at 2.74 Å, 5 Ta at 2.74–2.83 Å
Co ×3; neighbours 6 Co at 2.35–2.38 Å, 3 Al at 2.76 Å, 3 Ta at 2.76 Å
Co ×3; neighbours 6 Co at 2.36 Å, 6 Ta at 2.78 Å
Volume 149.0 Å³ per formula unit, formation energy -0.232 eV/atom
Same arrangement of atoms: Nb3Co8Al, LaTh3Ru8, Zr3Co8Al, Hf3TiV8

### TaCo2Al
Space group Fm-3m (No. 225), 16 atoms in the conventional cell
Cell: a = 5.932 Å
Ta ×4; neighbours 8 Co at 2.57 Å, 6 Al at 2.97 Å, 12 Ta at 4.19 Å
Al ×4; neighbours 8 Co at 2.57 Å, 6 Ta at 2.97 Å
Co ×8; neighbours 4 Al at 2.57 Å, 4 Ta at 2.57 Å, 6 Co at 2.97 Å
Volume 52.2 Å³ per formula unit, formation energy -0.483 eV/atom
Same arrangement of atoms: TmRh2Ga, NdPd2Pb, PrAg2In, CeAgCd2

### Tb2CoAl3
Space group R-3m (No. 166), 18 atoms in the conventional cell
Cell: a = 5.465 Å, c = 13.072 Å
Tb ×6; neighbours 9 Al at 3.14–3.19 Å, 3 Co at 3.20 Å, 4 Tb at 3.29–3.33 Å
Al ×9; neighbours 2 Co at 2.69 Å, 4 Al at 2.73 Å, 6 Tb at 3.14–3.19 Å
Co ×3; neighbours 6 Al at 2.69 Å, 6 Tb at 3.20 Å
Volume 112.7 Å³ per formula unit, formation energy -0.487 eV/atom
Same arrangement of atoms: Dy2FeAl3, Y2Mn3Co, Y2FeAl3, Ce2Ru3Co

### TcCoAl2
Space group Fm-3m (No. 225), 16 atoms in the conventional cell
Cell: a = 5.904 Å
Al ×8; neighbours 4 Tc at 2.56 Å, 4 Co at 2.56 Å, 6 Al at 2.95 Å
Co ×4; neighbours 8 Al at 2.56 Å, 6 Tc at 2.95 Å
Tc ×4; neighbours 8 Al at 2.56 Å, 6 Co at 2.95 Å
Volume 51.4 Å³ per formula unit, formation energy -0.378 eV/atom
Same arrangement of atoms: CoIrGa2, LiNbIr2, MnCoGa2, Y2IrPd